Crystal structures (calculated, machine-learned potential, ±0.03 eV/atom)

### Hg3S2I2
Space group Imma (No. 74), 56 atoms in the conventional cell
Cell: a = 9.666 Å, b = 18.702 Å, c = 9.418 Å
Hg ×8 at 0.2500 0.0999 0.7500; neighbours 2 S at 2.43 Å, 2 I at 3.08 Å
Hg ×8 at 0.2688 0.2500 0.4996; neighbours 2 S at 2.40 Å, 4 I at 3.18–3.58 Å
Hg ×8 at 0.5000 0.3857 0.0436; neighbours 2 S at 2.42 Å, 3 I at 2.99–3.65 Å
S ×16 at 0.2467 0.1222 0.4960; neighbours 3 Hg at 2.40–2.43 Å
I ×8 at 0.5000 0.4983 0.2688; neighbours 4 Hg at 2.99–3.65 Å
I ×4 at 0.0000 0.2500 0.7608; neighbours 4 Hg at 3.18–3.58 Å
I ×4 at 0.0000 0.2500 0.2437; neighbours 6 Hg at 3.20–3.54 Å
Volume 212.8 Å³ per formula unit, formation energy -0.307 eV/atom

### CsMo9S9
Space group P6_3/m (No. 176), 38 atoms in the conventional cell
Cell: a = 9.005 Å, c = 13.092 Å
Cs ×2 at 0.3333 0.6667 0.7500; neighbours 9 S at 3.42–3.55 Å
Mo ×6 at 0.0245 0.8422 0.7500; neighbours 4 S at 2.46–2.54 Å, 6 Mo at 2.67 Å
Mo ×12 at 0.0247 0.8410 0.0832; neighbours 4 S at 2.47–2.54 Å, 6 Mo at 2.68–2.69 Å
S ×6 at 0.7105 0.6617 0.7500; neighbours 4 Mo at 2.46–2.54 Å, 1 Cs at 3.42 Å
S ×12 at 0.7079 0.6631 0.0835; neighbours 4 Mo at 2.47–2.54 Å, 1 Cs at 3.55 Å
Volume 459.7 Å³ per formula unit, formation energy -0.666 eV/atom
Same arrangement of atoms: KMo9S9, RbMo9S9

### C2Te3S2O6F6
Space group C2 (No. 5), 76 atoms in the conventional cell
Cell: a = 13.875 Å, b = 8.452 Å, c = 10.987 Å, β = 108.34 °
Te ×4 at 0.8451 0.4443 0.9664; neighbours 3 Te at 2.72–3.04 Å
Te ×4 at 0.9009 0.1680 0.8804; neighbours 3 Te at 2.69–3.15 Å
Te ×4 at 0.9608 0.4438 0.8065; neighbours 3 Te at 2.69–3.04 Å
C ×4 at 0.0637 0.8443 0.6867; neighbours 3 F at 1.32–1.34 Å, 1 S at 1.83 Å
C ×4 at 0.2067 0.3910 0.5791; neighbours 3 F at 1.33 Å, 1 S at 1.84 Å
S ×4 at 0.0747 0.8435 0.8575; neighbours 3 O at 1.44 Å, 1 C at 1.83 Å
S ×4 at 0.1886 0.3086 0.7250; neighbours 3 O at 1.44–1.45 Å, 1 C at 1.84 Å
O ×4 at 0.6122 0.5003 0.9016; neighbours 1 S at 1.45 Å
O ×4 at 0.1483 0.7187 0.9100; neighbours 1 S at 1.46 Å
O ×4 at 0.9726 0.8101 0.8568; neighbours 1 S at 1.44 Å
O ×4 at 0.0788 0.2972 0.6928; neighbours 1 S at 1.45 Å
O ×4 at 0.7420 0.6607 0.7416; neighbours 1 S at 1.44 Å
O ×4 at 0.2321 0.4274 0.8226; neighbours 1 S at 1.45 Å
F ×4 at 0.0098 0.9674 0.6296; neighbours 1 C at 1.32 Å
F ×4 at 0.0164 0.7122 0.6329; neighbours 1 C at 1.34 Å
F ×4 at 0.6541 0.3480 0.6698; neighbours 1 C at 1.32 Å
F ×4 at 0.1540 0.5237 0.5439; neighbours 1 C at 1.33 Å
F ×4 at 0.3042 0.4227 0.5989; neighbours 1 C at 1.33 Å
F ×4 at 0.1760 0.2876 0.4833; neighbours 1 C at 1.33 Å
Volume 305.8 Å³ per formula unit, formation energy -1.257 eV/atom

### ZnTiSnO4
Space group P2_12_12_1 (No. 19), 28 atoms in the conventional cell
Cell: a = 3.110 Å, b = 9.766 Å, c = 11.518 Å
Ti ×4 at 0.1958 0.9179 0.7689; neighbours 6 O at 1.86–2.26 Å
Zn ×4 at 0.4604 0.2113 0.9205; neighbours 2 O at 1.97–2.04 Å
Sn ×4 at 0.7847 0.1011 0.5189; neighbours 6 O at 2.00–2.15 Å
O ×4 at 0.2790 0.0393 0.6162; neighbours 2 Sn at 2.00–2.02 Å, 1 Ti at 2.14 Å
O ×4 at 0.7185 0.8237 0.7127; neighbours 2 Ti at 1.86–1.98 Å, 1 Zn at 1.97 Å
O ×4 at 0.6750 0.0218 0.8732; neighbours 1 Zn at 2.04 Å, 1 Sn at 2.07 Å, 2 Ti at 2.17–2.26 Å
O ×4 at 0.2039 0.8043 0.9225; neighbours 1 Ti at 2.09 Å, 3 Sn at 2.10–2.15 Å
Volume 87.5 Å³ per formula unit, formation energy -2.073 eV/atom

### Ba3Co10O17
Space group P1 (No. 1), 30 atoms in the conventional cell
Cell: a = 5.659 Å, b = 5.667 Å, c = 12.349 Å, α = 102.96 °, β = 90.02 °, γ = 119.93 °
Ba ×1 at 0.5980 0.1953 0.7978; neighbours 12 O at 2.83–3.04 Å
Ba ×1 at 0.4031 0.8060 0.2041; neighbours 12 O at 2.83–3.03 Å
Ba ×1 at 0.0022 0.0013 0.0021; neighbours 12 O at 2.79–3.07 Å
Co ×1 at 0.4988 0.4999 0.5001; neighbours 6 O at 1.88–1.91 Å
Co ×1 at 0.7687 0.5398 0.3051; neighbours 6 O at 1.91–1.95 Å
Co ×1 at 0.3030 0.6123 0.9198; neighbours 6 O at 1.83–2.18 Å
Co ×1 at 0.6911 0.3892 0.0822; neighbours 6 O at 1.85–2.13 Å
Co ×1 at 0.2290 0.4597 0.6940; neighbours 6 O at 1.92–1.94 Å
Co ×1 at 0.9991 0.5001 0.5002; neighbours 6 O at 1.88–1.91 Å
Co ×1 at 0.0878 0.1794 0.2647; neighbours 4 O at 1.88–1.90 Å
Co ×1 at 0.9091 0.8208 0.7356; neighbours 4 O at 1.86 Å
Co ×1 at 0.9991 0.0003 0.5001; neighbours 6 O at 1.88–1.91 Å
Co ×1 at 0.4989 0.9999 0.4998; neighbours 6 O at 2.07 Å
O ×1 at 0.3486 0.2398 0.5910; neighbours 4 Co at 1.91–2.08 Å, 1 Ba at 3.04 Å
O ×1 at 0.1400 0.2823 0.4220; neighbours 4 Co at 1.88 Å
O ×1 at 0.6494 0.7607 0.4094; neighbours 4 Co at 1.91–2.07 Å, 1 Ba at 3.01 Å
O ×1 at 0.6499 0.3015 0.4093; neighbours 4 Co at 1.91–2.07 Å, 1 Ba at 3.03 Å
O ×1 at 0.8892 0.2399 0.5912; neighbours 4 Co at 1.91–2.08 Å, 1 Ba at 3.03 Å
O ×1 at 0.4289 0.3200 0.2069; neighbours 3 Co at 1.89–2.10 Å, 3 Ba at 2.83–3.01 Å
O ×1 at 0.8896 0.3228 0.2060; neighbours 3 Co at 1.90–2.10 Å, 3 Ba at 2.83–3.03 Å
O ×1 at 0.5089 0.5009 0.0005; neighbours 2 Co at 1.85–1.94 Å, 4 Ba at 2.81–2.96 Å
O ×1 at 0.0056 0.4964 0.9973; neighbours 2 Co at 1.83–1.96 Å, 4 Ba at 2.81–2.95 Å
O ×1 at 0.1073 0.6811 0.7917; neighbours 3 Co at 1.87–2.14 Å, 3 Ba at 2.83–3.06 Å
O ×1 at 0.5707 0.6780 0.7922; neighbours 3 Co at 1.88–2.15 Å, 3 Ba at 2.83–3.07 Å
O ×1 at 0.3484 0.6986 0.5912; neighbours 4 Co at 1.91–2.08 Å, 1 Ba at 3.04 Å
O ×1 at 0.1090 0.7605 0.4094; neighbours 4 Co at 1.91–2.07 Å, 1 Ba at 3.02 Å
O ×1 at 0.8918 0.7823 0.2065; neighbours 3 Co at 1.90–2.13 Å, 3 Ba at 2.83–2.99 Å
O ×1 at 0.5091 0.9998 0.9989; neighbours 2 Co at 1.90–1.92 Å, 4 Ba at 2.79–2.93 Å
O ×1 at 0.8581 0.7185 0.5793; neighbours 4 Co at 1.86–1.89 Å
O ×1 at 0.1078 0.2129 0.7919; neighbours 3 Co at 1.87–2.18 Å, 3 Ba at 2.83–3.04 Å
Volume 331.5 Å³ per formula unit, formation energy -1.669 eV/atom

### Si
Space group C2/m (No. 12), 8 atoms in the conventional cell
Cell: a = 5.785 Å, b = 4.689 Å, c = 5.297 Å, β = 113.42 °
Si ×4 at 0.9958 0.0000 0.7215; neighbours 5 Si at 2.37–2.47 Å
Si ×4 at 0.8666 0.5000 0.1651; neighbours 4 Si at 2.40–2.47 Å
Volume 16.5 Å³ per formula unit, formation energy 0.365 eV/atom